Relaxed crystal structure (calculated, ±0.03 eV/atom)

### Sr2FeO3F
Space group P4/nmm (No. 129), 14 atoms in the conventional cell
Cell: a = 3.845 Å, c = 13.080 Å
Sr ×2; neighbours 9 O at 2.45–2.74 Å
Sr ×2; neighbours 5 F at 2.46–2.82 Å, 4 O at 2.50 Å
Fe ×2; neighbours 5 O at 1.90–1.95 Å
O ×4; neighbours 2 Fe at 1.95 Å, 4 Sr at 2.50–2.74 Å
O ×2; neighbours 1 Fe at 1.90 Å, 5 Sr at 2.45–2.73 Å
F ×2; neighbours 5 Sr at 2.46–2.82 Å
Volume 96.7 Å³ per formula unit, formation energy -2.926 eV/atom